# Polymorphs of NaBaEuWO6 (calculated, from a machine-learned potential, ±7 meV/atom)

a) F-43m, 145.7 Å³ per formula unit, energy above the lowest 16 meV/atom
   Ba: 12 O at 2.96 Å
   Na: 12 O at 2.96 Å
   Eu: 6 O at 2.26 Å
   W: 6 O at 1.92 Å
   O: 1 W at 1.92 Å, 1 Eu at 2.26 Å, 2 Na at 2.96 Å, 2 Ba at 2.96 Å
b) Pnnn, 142.2 Å³ per formula unit, energy above the lowest 0 meV/atom
   Ba: 12 O at 2.67–3.32 Å
   Na: 4 to 8 O at 2.55–3.02 Å
   Eu: 6 O at 2.26–2.30 Å
   W: 6 O at 1.92 Å
   O: 1 W at 1.92 Å, 1 Eu at 2.26–2.30 Å, 2 Ba at 2.67–3.32 Å, 1 Na at 2.55–3.02 Å

* * *

# Crystal structures (±1.2 kcal/mol per atom)

### Sr2EuWO6
Space group Pn-3 (No. 201), 40 atoms in the conventional cell, origin choice 2
Cell: a = 8.361 Å
Sr ×2 at 0.2500 0.2500 0.2500; neighbours 12 O at 2.95 Å
Sr ×6 at 0.7500 0.7500 0.2500; neighbours 8 O at 2.49–3.05 Å
Eu ×4 at 0.5000 0.5000 0.5000; neighbours 6 O at 2.36 Å
W ×4 at 0.0000 0.0000 0.0000; neighbours 6 O at 1.93 Å
O ×24 at 0.9636 0.0450 0.2232; neighbours 1 W at 1.93 Å, 1 Eu at 2.36 Å, 3 Sr at 2.49–3.05 Å
Volume 146.1 Å³ per formula unit, formation energy -681 kcal/mol
Same arrangement of atoms: Sr2LaNbO6, Sr2CeZrO6, Sr2BiSbO6, Sr2CeNbO6

### Na2LiScCl6
Space group Fm-3m (No. 225), 40 atoms in the conventional cell
Cell: a = 9.823 Å
Na ×8 at 0.7500 0.7500 0.2500; neighbours 12 Cl at 3.47 Å
Li ×4 at 0.0000 0.0000 0.0000; neighbours 6 Cl at 2.46 Å
Sc ×4 at 0.0000 0.5000 0.0000; neighbours 6 Cl at 2.45 Å
Cl ×24 at 0.7494 0.0000 0.0000; neighbours 1 Sc at 2.45 Å, 1 Li at 2.46 Å, 4 Na at 3.47 Å
Volume 236.9 Å³ per formula unit, formation energy -499 kcal/mol
Same arrangement of atoms: Ba2TmReO6, Cs2HgAsCl6, Ba2NiMoO6, Sr2MgMoO6

### Y5B8Si2
Space group P4/mbm (No. 127), 30 atoms in the conventional cell
Cell: a = 7.194 Å, c = 8.079 Å
Y ×8 at 0.6821 0.1821 0.2246; neighbours 9 B at 2.63–2.94 Å, 3 Si at 3.03–3.12 Å, 9 Y at 3.45–4.45 Å
Y ×2 at 0.0000 0.0000 0.5000; neighbours 2 B at 2.72 Å, 4 Si at 2.89 Å, 8 Y at 3.45 Å
Si ×4 at 0.1155 0.6155 0.5000; neighbours 1 Si at 2.35 Å, 8 Y at 2.89–3.12 Å
B ×8 at 0.1723 0.0387 0.0000; neighbours 5 B at 1.75–1.83 Å, 4 Y at 2.63–2.71 Å
B ×4 at 0.0901 0.5901 0.0000; neighbours 3 B at 1.75–1.83 Å, 6 Y at 2.75–2.94 Å
B ×4 at 0.0000 0.0000 0.1629; neighbours 4 B at 1.83 Å, 5 Y at 2.68–2.72 Å
Volume 209.1 Å³ per formula unit, formation energy -255 kcal/mol
Same arrangement of atoms: Sm5B8Si2, Tb5B8Si2, Dy5B8Si2, Ho5B8Si2

### Mn3Cr3Sn2O16
Space group Cm (No. 8), 48 atoms in the conventional cell
Cell: a = 9.918 Å, b = 5.703 Å, c = 9.302 Å, β = 90.13 °
Mn ×2 at 0.1716 0.0000 0.7838; neighbours 6 O at 1.87–1.95 Å
Mn ×4 at 0.0847 0.2525 0.2849; neighbours 6 O at 1.88–1.95 Å
Cr ×4 at 0.4202 0.7503 0.7901; neighbours 6 O at 1.84–1.96 Å
Cr ×2 at 0.3351 0.5000 0.2934; neighbours 6 O at 1.84–1.96 Å
Sn ×2 at 0.3287 0.0000 0.5089; neighbours 6 O at 2.00–2.10 Å
Sn ×2 at 0.1670 0.5000 0.0110; neighbours 6 O at 2.02–2.10 Å
O ×4 at 0.4159 0.7428 0.3911; neighbours 1 Cr at 1.84 Å, 1 Mn at 1.95 Å, 1 Sn at 2.03 Å
O ×2 at 0.4775 0.0000 0.6704; neighbours 2 Cr at 1.90 Å, 1 Sn at 2.10 Å
O ×2 at 0.3304 0.0000 0.8955; neighbours 1 Mn at 1.88 Å, 2 Cr at 1.95 Å
O ×2 at 0.0046 0.0000 0.6854; neighbours 1 Mn at 1.89 Å, 2 Cr at 1.92 Å
O ×2 at 0.0024 0.0000 0.1852; neighbours 2 Mn at 1.90 Å, 1 Cr at 1.94 Å
O ×4 at 0.2586 0.7762 0.6695; neighbours 1 Mn at 1.87 Å, 1 Cr at 1.96 Å, 1 Sn at 2.08 Å
O ×2 at 0.3346 0.5000 0.8876; neighbours 2 Cr at 1.89 Å, 1 Sn at 2.02 Å
O ×2 at 0.1571 0.0000 0.3949; neighbours 2 Mn at 1.91 Å, 1 Sn at 2.00 Å
O ×4 at 0.2399 0.2770 0.1708; neighbours 1 Mn at 1.88 Å, 1 Cr at 1.95 Å, 1 Sn at 2.09 Å
O ×2 at 0.1618 0.5000 0.3937; neighbours 2 Mn at 1.90 Å, 1 Cr at 1.96 Å
O ×4 at 0.0796 0.2441 0.8926; neighbours 1 Cr at 1.84 Å, 1 Mn at 1.95 Å, 1 Sn at 2.02 Å
O ×2 at 0.0163 0.5000 0.1691; neighbours 2 Mn at 1.90 Å, 1 Sn at 2.10 Å
Volume 263.1 Å³ per formula unit, formation energy -1014 kcal/mol

### Pt3Sn
Space group Pm-3m (No. 221), 4 atoms in the conventional cell
Cell: a = 3.991 Å
Sn ×1 at 0.5000 0.5000 0.5000; neighbours 12 Pt at 2.82 Å
Pt ×3 at 0.0000 0.0000 0.5000; neighbours 4 Sn at 2.82 Å, 8 Pt at 2.82 Å
Volume 63.6 Å³ per formula unit, formation energy -37 kcal/mol
Same arrangement of atoms: Li3Mo, Nb3Cr, Pd3Cd, Sr3Hg

### Na3YScP3O12
Space group P1 (No. 1), 80 atoms in the conventional cell
Cell: a = 9.007 Å, b = 9.037 Å, c = 12.874 Å, α = 90.05 °, β = 90.24 °, γ = 90.19 °
Na: neighbours 6 to 8 O at 2.31–3.04 Å
Y: neighbours 6 O at 2.11–2.31 Å
Sc: neighbours 6 O at 1.99–2.17 Å
P: neighbours 4 O at 1.51–1.55 Å
O: neighbours 1 P at 1.51–1.55 Å, 0 to 1 Y at 2.11–2.31 Å, 0 to 3 Na at 2.31–3.04 Å, 0 to 1 Sc at 1.99–2.17 Å
Volume 261.9 Å³ per formula unit, formation energy -1392 kcal/mol

### Co2Cr3InS8
Space group R-3m (No. 166), 42 atoms in the conventional cell
Cell: a = 7.071 Å, c = 17.654 Å
Cr ×9 at 0.5000 0.0000 0.0000; neighbours 6 S at 2.40–2.43 Å
In ×3 at 0.3333 0.6667 0.1667; neighbours 6 S at 2.55 Å
Co ×6 at 0.6667 0.3333 0.2076; neighbours 4 S at 2.30–2.35 Å
S ×6 at 0.6667 0.3333 0.0745; neighbours 1 Co at 2.35 Å, 3 Cr at 2.43 Å
S ×18 at 0.4942 0.9884 0.2585; neighbours 1 Co at 2.30 Å, 2 Cr at 2.40 Å, 1 In at 2.55 Å
Volume 254.8 Å³ per formula unit, formation energy -247 kcal/mol
Same arrangement of atoms: Mg2Mn3MoS8, Mg2Dy3MoS8, Li2Fe3WO8, Li2Ti3VO8

### NbCd3
Space group Pm-3m (No. 221), 4 atoms in the conventional cell
Cell: a = 4.247 Å
Nb ×1 at 0.5000 0.5000 0.5000; neighbours 12 Cd at 3.00 Å
Cd ×3 at 0.0000 0.0000 0.5000; neighbours 4 Nb at 3.00 Å, 8 Cd at 3.00 Å
Volume 76.6 Å³ per formula unit, formation energy 6 kcal/mol
Same arrangement of atoms: K3Tl, ZnHg3, Sr3U, CsSr3

* * *

# Polymorphs of KEuSnWO6 (±7 meV/atom)

A) R3m, 150.0 Å³ per formula unit, relative energy 0 meV/atom; a = 6.070 Å, c = 14.102 Å
   K: 12 O at 2.81–3.08 Å
   Eu: 6 O at 2.21–2.41 Å
   Sn: 3 O at 2.15 Å
   W: 6 O at 1.81–2.08 Å
   O: 1 W at 1.81–2.08 Å, 0 to 1 Sn at 2.15 Å, 1 Eu at 2.21–2.41 Å, 2 K at 2.81–3.08 Å

B) Ama2, 145.9 Å³ per formula unit, relative energy 12 meV/atom; a = 8.258 Å, b = 8.453 Å, c = 8.361 Å
   K: 12 O at 2.71–3.31 Å
   Eu: 6 O at 2.16–2.47 Å
   Sn: 4 O at 2.21–2.32 Å
   W: 6 O at 1.80–2.14 Å
   O: 1 W at 1.80–2.14 Å, 1 Eu at 2.16–2.47 Å, 2 K at 2.71–3.31 Å, 0 to 2 Sn at 2.21–2.32 Å

* * *

# Crystal structures (±0.07 eV per atom)

### Sr2EuWO6
Space group P2_1/c (No. 14), 20 atoms in the conventional cell
Cell: a = 5.793 Å, b = 6.026 Å, c = 10.110 Å, β = 124.91 °
Sr ×4 at 0.7603 0.4482 0.2464
Eu ×2 at 0.5000 0.5000 0.5000
W ×2 at 0.0000 0.0000 0.5000
O ×4 at 0.7752 0.8246 0.5452
O ×4 at 0.8935 0.2647 0.5622
O ×4 at 0.6801 0.0437 0.2807
Volume 144.7 Å³ per formula unit, formation energy -29.98 eV per formula unit

### Na3Pu
Space group Fm-3m (No. 225), 16 atoms in the conventional cell
Cell: a = 8.353 Å
Na ×8 at 0.2500 0.7500 0.7500
Na ×4 at 0.5000 0.0000 0.0000
Pu ×4 at 0.0000 0.0000 0.0000
Volume 145.7 Å³ per formula unit, formation energy 1.77 eV per formula unit
Same arrangement of atoms: KIn3, Mg3Pa, EuCd3, Mg3Pu

* * *

# Crystal structures (±0.05 eV per atom)

### Eu3WBO9
Space group P6_3 (No. 173), 28 atoms in the conventional cell
Cell: a = 8.540 Å, c = 5.398 Å
Eu ×6 at 0.0837 0.3588 0.7105; neighbours 8 O at 2.28–2.58 Å
B ×2 at 0.0000 0.0000 0.3677; neighbours 3 O at 1.37 Å
W ×2 at 0.3333 0.6667 0.2497; neighbours 6 O at 1.87–1.97 Å
O ×6 at 0.2744 0.4696 0.0414; neighbours 1 W at 1.87 Å, 2 Eu at 2.28–2.30 Å
O ×6 at 0.6207 0.4845 0.9804; neighbours 1 W at 1.97 Å, 3 Eu at 2.40–2.52 Å
O ×6 at 0.1790 0.1308 0.8583; neighbours 1 B at 1.37 Å, 3 Eu at 2.37–2.58 Å
Volume 170.5 Å³ per formula unit, formation energy -43.77 eV per formula unit
Same arrangement of atoms: Tb3WBO9, Dy3WBO9, Sm3WBO9, Gd3WBO9

---

### NaCeGa4S8
Space group Fddd (No. 70), 224 atoms in the conventional cell, origin choice 2
Cell: a = 12.117 Å, b = 20.106 Å, c = 20.134 Å
Na ×16 at 0.3750 0.6218 0.8750; neighbours 8 S at 2.99–3.13 Å
Ce ×8 at 0.3750 0.3750 0.8750; neighbours 8 S at 2.97–2.99 Å
Ce ×8 at 0.3750 0.8750 0.8750; neighbours 8 S at 2.98 Å
Ga ×32 at 0.8752 0.2476 0.7393; neighbours 4 S at 2.24–2.30 Å
Ga ×32 at 0.1646 0.2499 0.9450; neighbours 4 S at 2.25–2.30 Å
S ×32 at 0.5005 0.4977 0.8430; neighbours 2 Ga at 2.24–2.30 Å, 1 Ce at 2.97 Å, 1 Na at 2.99 Å
S ×32 at 0.7650 0.2488 0.8323; neighbours 2 Ga at 2.25–2.30 Å, 1 Ce at 2.99 Å, 1 Na at 3.01 Å
S ×32 at 0.9954 0.4149 0.9978; neighbours 2 Ga at 2.29 Å, 1 Ce at 2.98 Å, 1 Na at 3.13 Å
S ×32 at 0.7477 0.0856 0.7479; neighbours 2 Ga at 2.29 Å, 1 Ce at 2.99 Å, 1 Na at 3.07 Å
Volume 306.6 Å³ per formula unit, formation energy -17.85 eV per formula unit

---

### La4FeSb2S10
Space group Pbcm (No. 57), 68 atoms in the conventional cell
Cell: a = 15.017 Å, b = 7.572 Å, c = 13.230 Å
La ×4 at 0.0634 0.6252 0.7500; neighbours 8 S at 2.90–3.07 Å
La ×4 at 0.3102 0.3797 0.7500; neighbours 8 S at 2.87–3.04 Å
La ×4 at 0.3771 0.7500 0.5000; neighbours 10 S at 3.07–3.31 Å
La ×4 at 0.8732 0.7500 0.5000; neighbours 10 S at 3.06–3.31 Å
Fe ×4 at 0.1240 0.7500 0.5000; neighbours 4 S at 2.29 Å
Sb ×4 at 0.2161 0.9525 0.7500; neighbours 4 S at 2.46–2.79 Å
Sb ×4 at 0.5357 0.5430 0.7500; neighbours 4 S at 2.45–2.92 Å
S ×8 at 0.5440 0.9223 0.6036; neighbours 1 Sb at 2.45 Å, 3 La at 2.94–3.14 Å
S ×4 at 0.3748 0.7605 0.7500; neighbours 3 Sb at 2.53–2.92 Å, 3 La at 3.04–3.31 Å
S ×8 at 0.0348 0.9147 0.6049; neighbours 1 Fe at 2.30 Å, 4 La at 2.90–3.21 Å
S ×8 at 0.7077 0.5853 0.6043; neighbours 1 Sb at 2.46 Å, 3 La at 2.96–3.16 Å
S ×8 at 0.2104 0.5752 0.6023; neighbours 1 Fe at 2.29 Å, 4 La at 2.87–3.14 Å
S ×4 at 0.1270 0.2395 0.7500; neighbours 1 Sb at 2.55 Å, 5 La at 2.95–3.31 Å
Volume 376.1 Å³ per formula unit, formation energy -27.89 eV per formula unit

---

### MgHo2In
Space group Fm-3m (No. 225), 16 atoms in the conventional cell
Cell: a = 7.408 Å
Ho ×8 at 0.2500 0.7500 0.7500; neighbours 4 In at 3.21 Å, 4 Mg at 3.21 Å, 6 Ho at 3.70 Å
Mg ×4 at 0.0000 0.0000 0.0000; neighbours 8 Ho at 3.21 Å
In ×4 at 0.5000 0.5000 0.5000; neighbours 8 Ho at 3.21 Å
Volume 101.6 Å³ per formula unit, formation energy -1.59 eV per formula unit
Same arrangement of atoms: MgCe2In, Ac2CuGa, Pm2IrAu, Pm2CuGa

* * *

# Crystal structures (±5 kJ/mol per atom)

### LiEuW2O8
Space group I-4 (No. 82), 24 atoms in the conventional cell
Cell: a = 5.178 Å, c = 11.079 Å
Li ×2 at 0.0000 0.5000 0.7500; neighbours 8 O at 2.38–2.44 Å
Eu ×2 at 0.5000 0.5000 0.5000; neighbours 8 O at 2.37–2.41 Å
W ×2 at 0.5000 0.0000 0.7500; neighbours 8 O at 1.79–2.83 Å
W ×2 at 0.0000 0.0000 0.5000; neighbours 8 O at 1.79–2.81 Å
O ×8 at 0.6571 0.7592 0.6609; neighbours 2 W at 1.79–2.81 Å, 1 Eu at 2.37 Å, 1 Li at 2.44 Å
O ×8 at 0.2449 0.1580 0.4132; neighbours 2 W at 1.79–2.83 Å, 1 Li at 2.38 Å, 1 Eu at 2.41 Å
Volume 148.5 Å³ per formula unit, formation energy −2989 kJ/mol
Same arrangement of atoms: LiTbW2O8

---

### ScCuHg2
Space group Fm-3m (No. 225), 16 atoms in the conventional cell
Cell: a = 6.599 Å
Sc ×4 at 0.0000 0.5000 0.5000; neighbours 8 Hg at 2.86 Å, 6 Cu at 3.30 Å
Cu ×4 at 0.5000 0.5000 0.5000; neighbours 8 Hg at 2.86 Å, 6 Sc at 3.30 Å
Hg ×8 at 0.7500 0.7500 0.7500; neighbours 4 Cu at 2.86 Å, 4 Sc at 2.86 Å, 6 Hg at 3.30 Å
Volume 71.8 Å³ per formula unit, formation energy −129 kJ/mol
Same arrangement of atoms: VMn2Ge, NaPd2Zn, Mg2IrCd, HfRh2Al

---

### KSm
Space group P-6m2 (No. 187), 2 atoms in the conventional cell
Cell: a = 4.225 Å, c = 7.443 Å
K ×1 at 0.0000 0.0000 0.5000; neighbours 6 K at 4.23 Å, 6 Sm at 4.45 Å
Sm ×1 at 0.6667 0.3333 0.0000; neighbours 6 Sm at 4.23 Å, 6 K at 4.45 Å
Volume 115.0 Å³ per formula unit, formation energy 52 kJ/mol
Same arrangement of atoms: NpZn, PaCd, BaNd, UTl

---

### CdH10C3NCl3
Space group Pnma (No. 62), 72 atoms in the conventional cell
Cell: a = 14.181 Å, b = 6.637 Å, c = 8.824 Å
Cd ×4 at 0.0000 0.5000 0.5000; neighbours 6 Cl at 2.60–2.66 Å
H ×4 at 0.2567 0.7500 0.9556; neighbours 1 N at 1.03 Å
H ×4 at 0.1653 0.7500 0.2538; neighbours 1 C at 1.09 Å
H ×8 at 0.2698 0.6158 0.2013; neighbours 1 C at 1.09 Å
H ×8 at 0.0815 0.5593 0.0602; neighbours 1 C at 1.09 Å
H ×8 at 0.1202 0.5728 0.8673; neighbours 1 C at 1.09 Å
H ×8 at 0.1876 0.4357 0.0045; neighbours 1 C at 1.09 Å
C ×4 at 0.2276 0.7500 0.1822; neighbours 3 H at 1.09 Å, 1 N at 1.48 Å
C ×8 at 0.1422 0.5653 0.9851; neighbours 3 H at 1.09 Å, 1 N at 1.48 Å
N ×4 at 0.1966 0.7500 0.0216; neighbours 1 H at 1.03 Å, 3 C at 1.48 Å
Cl ×4 at 0.1370 0.7500 0.5778; neighbours 2 Cd at 2.65 Å
Cl ×4 at 0.8924 0.7500 0.6595; neighbours 2 Cd at 2.66 Å
Cl ×4 at 0.9725 0.7500 0.2781; neighbours 2 Cd at 2.60 Å
Volume 207.6 Å³ per formula unit, formation energy −851 kJ/mol

---

### Si2N2O
Space group I4_1/amd (No. 141), 80 atoms in the conventional cell, origin choice 2
Cell: a = 5.429 Å, c = 23.084 Å
Si ×16 at 0.7494 0.7500 0.0821; neighbours 2 O at 1.79 Å, 4 N at 1.87–1.88 Å
Si ×8 at 0.0000 0.7500 0.2939; neighbours 4 N at 1.75 Å
Si ×8 at 0.2500 0.2500 0.2500; neighbours 2 O at 1.78 Å, 4 N at 1.87 Å
N ×16 at 0.2630 0.2500 0.9994; neighbours 4 Si at 1.76–1.88 Å
N ×16 at 0.7634 0.7500 0.1628; neighbours 4 Si at 1.75–1.87 Å
O ×16 at 0.7147 0.2500 0.3265; neighbours 3 Si at 1.78–1.79 Å
Volume 42.5 Å³ per formula unit, formation energy −814 kJ/mol

---

### MgMn2P2O8F2
Space group P-1 (No. 2), 15 atoms in the conventional cell
Cell: a = 5.050 Å, b = 5.313 Å, c = 7.161 Å, α = 109.33 °, β = 107.17 °, γ = 91.34 °
Mg ×1 at 0.5000 0.0000 0.5000; neighbours 2 F at 1.93 Å, 4 O at 2.04–2.06 Å
Mn ×1 at 0.0000 0.0000 0.0000; neighbours 4 O at 1.90–1.94 Å, 2 F at 2.11 Å
Mn ×1 at 0.5000 0.5000 0.5000; neighbours 4 O at 1.91 Å, 2 F at 2.10 Å
P ×2 at 0.8929 0.5929 0.2443; neighbours 4 O at 1.51–1.56 Å
O ×2 at 0.1615 0.7111 0.8545; neighbours 1 P at 1.51 Å, 1 Mn at 1.90 Å
O ×2 at 0.1521 0.2512 0.9015; neighbours 1 P at 1.51 Å, 1 Mn at 1.94 Å
O ×2 at 0.8044 0.3175 0.5969; neighbours 1 P at 1.56 Å, 1 Mn at 1.92 Å, 1 Mg at 2.04 Å
O ×2 at 0.3106 0.3227 0.6269; neighbours 1 P at 1.55 Å, 1 Mn at 1.91 Å, 1 Mg at 2.06 Å
F ×2 at 0.6360 0.8818 0.7353; neighbours 1 Mg at 1.93 Å, 2 Mn at 2.10 Å
Volume 171.6 Å³ per formula unit, formation energy −3771 kJ/mol